Crystal structures of LiMg6AlO8 (computed, from a machine-learned potential, ±10 kJ/mol)

1) P4/mmm, 140.7 Å³ per formula unit, relative energy 9.7 kJ/mol
   Li: 6 O at 2.05–2.15 Å
   Mg: 6 O at 2.03–2.27 Å
   Al: 6 O at 1.90–2.05 Å
   O: 0 to 2 Al at 1.90–2.05 Å, 2 to 6 Mg at 2.03–2.27 Å, 0 to 2 Li at 2.05–2.15 Å

2) P4/mmm, 142.2 Å³ per formula unit, relative energy 0.0 kJ/mol
   Li: 6 O at 2.06–2.36 Å
   Mg: 6 O at 2.00–2.18 Å
   Al: 6 O at 1.82–2.06 Å
   O: 0 to 2 Al at 1.82–2.06 Å, 4 to 6 Mg at 2.00–2.18 Å, 0 to 2 Li at 2.06–2.36 Å